Crystal structures (computed, from a machine-learned potential, ±0.03 eV/atom)

Na3MgTiP3O12
Space group Cc (No. 9), 240 atoms in the conventional cell
Cell: a = 15.141 Å, b = 8.738 Å, c = 21.321 Å, β = 90.40 °
Na ×4 at 0.0103 0.9670 0.5041
Na ×4 at 0.1668 0.5093 0.1704
Na ×4 at 0.3370 0.0029 0.8377
Na ×4 at 0.3144 0.6770 0.7540
Na ×4 at 0.0046 0.6427 0.7521
Na ×4 at 0.3474 0.6831 0.4273
Na ×4 at 0.1712 0.1362 0.4172
Na ×4 at 0.0108 0.6935 0.0819
Na ×4 at 0.3380 0.6406 0.0841
Mg ×4 at 0.0009 0.9995 0.6459
Mg ×4 at 0.1644 0.5001 0.3122
Mg ×4 at 0.3338 0.9988 0.9796
Ti ×4 at 0.0020 0.9942 0.3513
Ti ×4 at 0.1653 0.4921 0.0190
Ti ×4 at 0.3298 0.9991 0.6858
P ×4 at 0.3531 0.3500 0.7473
P ×4 at 0.1478 0.8626 0.7516
P ×4 at 0.4992 0.7958 0.7446
P ×4 at 0.0196 0.3482 0.4145
P ×4 at 0.3155 0.3542 0.4146
P ×4 at 0.1634 0.7900 0.4138
P ×4 at 0.1857 0.8561 0.0776
P ×4 at 0.4812 0.8621 0.0863
P ×4 at 0.3284 0.2966 0.0822
O ×4 at 0.3948 0.4088 0.6882
O ×4 at 0.0879 0.9094 0.7000
O ×4 at 0.0004 0.2089 0.6843
O ×4 at 0.1083 0.0819 0.3156
O ×4 at 0.4168 0.6148 0.3048
O ×4 at 0.4943 0.3249 0.3004
O ×4 at 0.0621 0.3992 0.3549
O ×4 at 0.2613 0.3879 0.3568
O ×4 at 0.1689 0.6861 0.3594
O ×4 at 0.2694 0.5719 0.9736
O ×4 at 0.0807 0.6102 0.9724
O ×4 at 0.1569 0.3130 0.9754
O ×4 at 0.2257 0.9076 0.0174
O ×4 at 0.4217 0.9041 0.0330
O ×4 at 0.3313 0.1978 0.0251
O ×4 at 0.4400 0.0712 0.6483
O ×4 at 0.2515 0.0984 0.6334
O ×4 at 0.3245 0.8046 0.6429
O ×4 at 0.4924 0.3088 0.5895
O ×4 at 0.0941 0.0818 0.5856
O ×4 at 0.4096 0.6000 0.5826
O ×4 at 0.0147 0.1696 0.4171
O ×4 at 0.4063 0.4368 0.4119
O ×4 at 0.0799 0.8912 0.4144
O ×4 at 0.1594 0.3108 0.2516
O ×4 at 0.2643 0.5757 0.2546
O ×4 at 0.0754 0.5952 0.2508
O ×4 at 0.1831 0.6785 0.0810
O ×4 at 0.0718 0.4459 0.0815
O ×4 at 0.2460 0.4020 0.0834
O ×4 at 0.3259 0.8164 0.9204
O ×4 at 0.4271 0.0907 0.9212
O ×4 at 0.2444 0.1083 0.9177
O ×4 at 0.3480 0.1727 0.7471
O ×4 at 0.2419 0.9334 0.7476
O ×4 at 0.4112 0.8867 0.7510
Volume 235.1 Å³ per formula unit, formation energy -2.761 eV/atom

---

Na10Mg3Ti5P12O48
Space group P1 (No. 1), 234 atoms in the conventional cell
Cell: a = 8.683 Å, b = 15.022 Å, c = 21.387 Å, α = 90.09 °, β = 90.04 °, γ = 90.03 °
Na: neighbours 6 to 9 O at 2.27–3.05 Å
Mg: neighbours 6 O at 1.92–2.14 Å
Ti: neighbours 6 O at 1.84–2.09 Å
P: neighbours 4 O at 1.48–1.61 Å
O: neighbours 1 P at 1.48–1.61 Å, 0 to 1 Ti at 1.84–2.09 Å, 0 to 1 Mg at 1.92–2.14 Å, 0 to 3 Na at 2.27–3.05 Å
Volume 929.9 Å³ per formula unit, formation energy -2.775 eV/atom

---

Na7MgY3P6O24
Space group P1 (No. 1), 123 atoms in the conventional cell
Cell: a = 9.047 Å, b = 9.048 Å, c = 21.744 Å, α = 90.33 °, β = 90.15 °, γ = 119.14 °
Na: neighbours 5 to 9 O at 2.16–3.03 Å
Y: neighbours 6 to 8 O at 2.13–2.80 Å
Mg: neighbours 6 O at 2.04–2.27 Å
P: neighbours 4 O at 1.51–1.56 Å
O: neighbours 1 P at 1.51–1.56 Å, 0 to 1 Mg at 2.04–2.27 Å, 0 to 4 Na at 2.16–3.03 Å, 0 to 2 Y at 2.13–2.80 Å
Volume 518.2 Å³ per formula unit, formation energy -2.949 eV/atom

---

Na4MgYP3O12
Space group R3c (No. 161), 126 atoms in the conventional cell
Cell: a = 9.185 Å, c = 21.363 Å
Na ×18 at 0.6402 0.0135 0.2499
Na ×6 at 0.3333 0.6667 0.1650
Y ×6 at 0.3333 0.6667 0.3179
Mg ×6 at 0.3333 0.6667 0.0183
P ×18 at 0.3092 0.0074 0.2511
O ×18 at 0.5406 0.6771 0.9736
O ×18 at 0.1152 0.6649 0.3568
O ×18 at 0.3485 0.4989 0.0852
O ×18 at 0.3301 0.8506 0.2497
Volume 260.1 Å³ per formula unit, formation energy -2.857 eV/atom

---

Na14Mg5Zr3P12O48
Space group P1 (No. 1), 246 atoms in the conventional cell
Cell: a = 8.933 Å, b = 15.450 Å, c = 21.616 Å, α = 89.82 °, β = 89.86 °, γ = 89.89 °
Na: neighbours 6 to 9 O at 2.25–3.05 Å
Mg: neighbours 6 O at 1.97–2.22 Å
Zr: neighbours 6 O at 1.98–2.14 Å
P: neighbours 4 O at 1.49–1.58 Å
O: neighbours 1 P at 1.49–1.58 Å, 0 to 1 Mg at 1.97–2.22 Å, 0 to 3 Na at 2.25–3.05 Å, 0 to 1 Zr at 1.98–2.14 Å
Volume 994.4 Å³ per formula unit, formation energy -2.825 eV/atom

---

Na10Mg3Zr5P12O48
Space group P1 (No. 1), 234 atoms in the conventional cell
Cell: a = 8.889 Å, b = 15.379 Å, c = 21.983 Å, α = 90.08 °, β = 90.03 °, γ = 90.01 °
Na: neighbours 6 to 8 O at 2.27–3.04 Å
Mg: neighbours 6 O at 1.98–2.18 Å
Zr: neighbours 6 O at 1.99–2.17 Å
P: neighbours 4 O at 1.49–1.58 Å
O: neighbours 1 P at 1.49–1.58 Å, 0 to 1 Zr at 1.99–2.17 Å, 0 to 1 Mg at 1.98–2.18 Å, 0 to 3 Na at 2.27–3.04 Å
Volume 1001.7 Å³ per formula unit, formation energy -2.897 eV/atom

---

Na4MgZr3P6O24
Space group P1 (No. 1), 114 atoms in the conventional cell
Cell: a = 8.851 Å, b = 8.859 Å, c = 22.225 Å, α = 90.12 °, β = 90.06 °, γ = 119.92 °
Na: neighbours 6 to 8 O at 2.26–2.98 Å
Mg: neighbours 6 O at 1.97–2.25 Å
Zr: neighbours 6 O at 1.99–2.14 Å
P: neighbours 4 O at 1.49–1.57 Å
O: neighbours 1 P at 1.49–1.57 Å, 0 to 1 Mg at 1.97–2.25 Å, 0 to 3 Na at 2.26–2.98 Å, 0 to 1 Zr at 1.99–2.14 Å
Volume 503.4 Å³ per formula unit, formation energy -2.943 eV/atom

---

Na3MgZrP3O12
Space group P1 (No. 1), 120 atoms in the conventional cell
Cell: a = 8.898 Å, b = 8.903 Å, c = 21.843 Å, α = 90.18 °, β = 90.02 °, γ = 119.70 °
Na: neighbours 5 to 8 O at 2.19–3.05 Å
Mg: neighbours 6 O at 1.99–2.20 Å
Zr: neighbours 6 O at 1.99–2.14 Å
P: neighbours 4 O at 1.49–1.57 Å
O: neighbours 1 P at 1.49–1.57 Å, 0 to 1 Zr at 1.99–2.14 Å, 0 to 3 Na at 2.19–3.05 Å, 0 to 1 Mg at 1.99–2.20 Å
Volume 250.5 Å³ per formula unit, formation energy -2.863 eV/atom

Crystal structures (±3 kJ/mol per atom)

Na8Mg3ZrP6O24
Space group P3 (No. 143), 126 atoms in the conventional cell
Cell: a = 8.944 Å, c = 21.482 Å
Na ×3 at 0.3020 0.3327 0.2528; neighbours 8 O at 2.46–3.04 Å
Na ×3 at 0.3149 0.9755 0.7372; neighbours 7 O at 2.28–2.91 Å
Na ×3 at 0.9635 0.6662 0.5790; neighbours 7 O at 2.41–3.02 Å
Na ×3 at 0.9690 0.2995 0.0960; neighbours 7 O at 2.29–2.89 Å
Na ×3 at 0.6422 0.0123 0.9146; neighbours 8 O at 2.40–3.04 Å
Na ×3 at 0.6488 0.6421 0.4004; neighbours 8 O at 2.27–3.02 Å
Na ×1 at 0.6667 0.3333 0.4963; neighbours 6 O at 2.38–2.48 Å
Na ×1 at 0.6667 0.3333 0.0041; neighbours 6 O at 2.34–2.47 Å
Na ×1 at 0.3333 0.6667 0.8277; neighbours 6 O at 2.34–2.49 Å
Na ×1 at 0.3333 0.6667 0.3266; neighbours 6 O at 2.32–2.52 Å
Na ×1 at 0.0000 0.0000 0.1711; neighbours 6 O at 2.35–2.47 Å
Na ×1 at 0.0000 0.0000 0.6600; neighbours 6 O at 2.30–2.54 Å
Mg ×1 at 0.6667 0.3333 0.3489; neighbours 6 O at 2.00–2.16 Å
Mg ×1 at 0.6667 0.3333 0.8513; neighbours 6 O at 2.02–2.15 Å
Mg ×1 at 0.6667 0.3333 0.6467; neighbours 6 O at 2.05–2.10 Å
Mg ×1 at 0.6667 0.3333 0.1510; neighbours 6 O at 2.00–2.18 Å
Mg ×1 at 0.3333 0.6667 0.6843; neighbours 6 O at 2.00–2.14 Å
Mg ×1 at 0.3333 0.6667 0.1881; neighbours 6 O at 2.03–2.08 Å
Mg ×1 at 0.0000 0.0000 0.0236; neighbours 6 O at 2.06 Å
Mg ×1 at 0.0000 0.0000 0.5165; neighbours 6 O at 2.02–2.16 Å
Mg ×1 at 0.0000 0.0000 0.3133; neighbours 6 O at 2.05–2.10 Å
Zr ×1 at 0.3333 0.6667 0.9846; neighbours 6 O at 1.99–2.17 Å
Zr ×1 at 0.3333 0.6667 0.4799; neighbours 6 O at 2.03–2.09 Å
Zr ×1 at 0.0000 0.0000 0.8141; neighbours 6 O at 2.04–2.08 Å
P ×3 at 0.9640 0.3326 0.2492; neighbours 4 O at 1.53–1.54 Å
P ×3 at 0.9629 0.6281 0.7511; neighbours 4 O at 1.51–1.58 Å
P ×3 at 0.6335 0.6668 0.5858; neighbours 4 O at 1.52–1.56 Å
P ×3 at 0.6348 0.9683 0.0858; neighbours 4 O at 1.50–1.59 Å
P ×3 at 0.2995 0.0013 0.9202; neighbours 4 O at 1.50–1.56 Å
P ×3 at 0.2974 0.2951 0.4173; neighbours 4 O at 1.52–1.58 Å
O ×3 at 0.8717 0.3459 0.3069; neighbours 1 P at 1.53 Å, 1 Mg at 2.00 Å, 2 Na at 2.27–2.97 Å
O ×3 at 0.8733 0.5356 0.8109; neighbours 1 P at 1.52 Å, 1 Mg at 2.02 Å, 1 Na at 2.42 Å
O ×3 at 0.4570 0.3101 0.6941; neighbours 1 P at 1.51 Å, 1 Mg at 2.05 Å, 2 Na at 2.69–2.76 Å
O ×3 at 0.4585 0.1381 0.1905; neighbours 1 P at 1.53 Å, 1 Mg at 2.00 Å, 2 Na at 2.29–3.04 Å
O ×3 at 0.5405 0.6795 0.6430; neighbours 1 P at 1.52 Å, 1 Mg at 2.00 Å, 1 Na at 2.28 Å
O ×3 at 0.5351 0.8562 0.1400; neighbours 1 P at 1.50 Å, 1 Mg at 2.03 Å, 2 Na at 2.66–2.89 Å
O ×3 at 0.1289 0.6605 0.0245; neighbours 1 P at 1.59 Å, 1 Zr at 1.99 Å, 1 Na at 2.63 Å
O ×3 at 0.1341 0.4742 0.5278; neighbours 1 P at 1.56 Å, 1 Zr at 2.03 Å, 2 Na at 2.98–3.02 Å
O ×3 at 0.2036 0.0061 0.9768; neighbours 1 P at 1.50 Å, 1 Mg at 2.06 Å, 2 Na at 2.76–3.04 Å
O ×3 at 0.2077 0.2025 0.4771; neighbours 1 P at 1.52 Å, 1 Mg at 2.02 Å, 1 Na at 2.42 Å
O ×3 at 0.7907 0.9778 0.3604; neighbours 1 P at 1.52 Å, 1 Mg at 2.05 Å, 3 Na at 2.55–3.02 Å
O ×3 at 0.7967 0.8078 0.8612; neighbours 1 P at 1.56 Å, 1 Zr at 2.04 Å, 2 Na at 2.91–3.02 Å
O ×3 at 0.6858 0.1625 0.4151; neighbours 1 P at 1.53 Å, 1 Mg at 2.16 Å, 3 Na at 2.38–2.56 Å
O ×3 at 0.6799 0.5209 0.9171; neighbours 1 P at 1.52 Å, 1 Mg at 2.15 Å, 3 Na at 2.40–2.47 Å
O ×3 at 0.6438 0.5014 0.5840; neighbours 1 P at 1.53 Å, 1 Mg at 2.10 Å, 3 Na at 2.44–2.48 Å
O ×3 at 0.6454 0.1431 0.0827; neighbours 1 P at 1.52 Å, 1 Mg at 2.18 Å, 3 Na at 2.34–2.52 Å
O ×3 at 0.3525 0.4950 0.7493; neighbours 1 P at 1.53 Å, 1 Mg at 2.14 Å, 3 Na at 2.34–2.55 Å
O ×3 at 0.3485 0.8545 0.2491; neighbours 1 P at 1.54 Å, 1 Mg at 2.08 Å, 3 Na at 2.32–2.50 Å
O ×3 at 0.3151 0.8358 0.9167; neighbours 1 P at 1.56 Å, 1 Zr at 2.17 Å, 3 Na at 2.49–2.56 Å
O ×3 at 0.3243 0.4835 0.4175; neighbours 1 P at 1.58 Å, 1 Zr at 2.09 Å, 3 Na at 2.52–2.61 Å
O ×3 at 0.0136 0.8271 0.0839; neighbours 1 P at 1.52 Å, 1 Mg at 2.07 Å, 3 Na at 2.44–2.50 Å
O ×3 at 0.0131 0.1868 0.5835; neighbours 1 P at 1.53 Å, 1 Mg at 2.16 Å, 3 Na at 2.30–2.53 Å
O ×3 at 0.9822 0.1704 0.2508; neighbours 1 P at 1.54 Å, 1 Mg at 2.10 Å, 3 Na at 2.35–2.48 Å
O ×3 at 0.9899 0.8167 0.7517; neighbours 1 P at 1.58 Å, 1 Zr at 2.08 Å, 3 Na at 2.54–2.59 Å
Volume 496.0 Å³ per formula unit, formation energy -11296 kJ/mol

---

Na2MgPr2Ti2O8
Space group P4mm (No. 99), 15 atoms in the conventional cell
Cell: a = 3.643 Å, c = 16.312 Å
Na ×1 at 0.0000 0.0000 0.4044; neighbours 5 O at 2.29–2.58 Å
Na ×1 at 0.5000 0.5000 0.5317; neighbours 5 O at 2.28–2.59 Å
Pr ×1 at 0.0000 0.0000 0.1482; neighbours 9 O at 2.36–2.63 Å
Pr ×1 at 0.5000 0.5000 0.9779; neighbours 5 O at 2.25–2.61 Å
Mg ×1 at 0.5000 0.5000 0.7548; neighbours 4 O at 2.10 Å
Ti ×1 at 0.0000 0.0000 0.6532; neighbours 5 O at 1.77–1.92 Å
Ti ×1 at 0.5000 0.5000 0.2843; neighbours 6 O at 1.75–2.75 Å
O ×2 at 0.0000 0.5000 0.6912; neighbours 2 Ti at 1.92 Å, 2 Mg at 2.10 Å
O ×2 at 0.5000 0.0000 0.2506; neighbours 2 Ti at 1.90 Å, 2 Pr at 2.47 Å
O ×1 at 0.0000 0.0000 0.0035; neighbours 5 Pr at 2.36–2.61 Å
O ×1 at 0.5000 0.5000 0.1159; neighbours 5 Pr at 2.25–2.63 Å, 1 Ti at 2.75 Å
O ×1 at 0.0000 0.0000 0.5449; neighbours 1 Ti at 1.77 Å, 5 Na at 2.29–2.59 Å
O ×1 at 0.5000 0.5000 0.3917; neighbours 1 Ti at 1.75 Å, 5 Na at 2.28–2.58 Å
Volume 216.5 Å³ per formula unit, formation energy -4223 kJ/mol

---

Na2MgPr2Ti2O8
Space group C2 (No. 5), 30 atoms in the conventional cell
Cell: a = 5.632 Å, b = 5.546 Å, c = 11.802 Å, β = 92.56 °
Na ×4 at 0.1233 0.9160 0.1106; neighbours 6 O at 2.19–2.69 Å
Pr ×4 at 0.2441 0.0060 0.3842; neighbours 9 O at 2.26–2.91 Å
Mg ×2 at 0.0000 0.3252 0.0000; neighbours 4 O at 1.99–2.23 Å
Ti ×4 at 0.2723 0.0019 0.7579; neighbours 6 O at 1.97–2.15 Å
O ×4 at 0.5205 0.2511 0.7381; neighbours 2 Ti at 1.99 Å, 1 Na at 2.19 Å, 2 Pr at 2.42–2.47 Å
O ×4 at 0.0218 0.2530 0.7501; neighbours 2 Ti at 1.97 Å, 2 Pr at 2.53 Å, 2 Na at 2.64–2.69 Å
O ×4 at 0.2617 0.9910 0.5756; neighbours 1 Ti at 2.15 Å, 5 Pr at 2.26–2.91 Å
O ×4 at 0.2462 0.0448 0.9373; neighbours 2 Mg at 1.99–2.23 Å, 1 Ti at 2.14 Å, 3 Na at 2.25–2.30 Å
Volume 184.1 Å³ per formula unit, formation energy -4202 kJ/mol